Relaxed crystal structures (calculated, from a machine-learned potential, ±0.05 eV/atom)

Rb4LiH3S4O16
Space group P4_3 (No. 78), 112 atoms in the conventional cell
Cell: a = 7.567 Å, c = 29.194 Å
Rb ×4 at 0.4261 0.6205 0.4735; neighbours 10 O at 2.82–3.75 Å
Rb ×4 at 0.0011 0.7341 0.3706; neighbours 9 O at 2.82–3.55 Å
Rb ×4 at 0.1334 0.1208 0.4869; neighbours 10 O at 2.80–3.68 Å
Rb ×4 at 0.5115 0.0319 0.3586; neighbours 11 O at 2.85–3.72 Å
Li ×4 at 0.7687 0.3769 0.4220; neighbours 4 O at 1.87–1.92 Å
H ×4 at 0.5652 0.2875 0.5401; neighbours 1 O at 1.03 Å
H ×4 at 0.8052 0.8103 0.5269; neighbours 1 O at 0.99 Å
H ×4 at 0.2273 0.3404 0.3211; neighbours 1 O at 1.01 Å
S ×4 at 0.6188 0.0925 0.4868; neighbours 4 O at 1.44–1.56 Å
S ×4 at 0.9593 0.6278 0.4885; neighbours 4 O at 1.44–1.56 Å
S ×4 at 0.0256 0.1999 0.3586; neighbours 4 O at 1.45–1.56 Å
S ×4 at 0.4937 0.5392 0.3566; neighbours 4 O at 1.46–1.49 Å
O ×4 at 0.7583 0.1684 0.4588; neighbours 1 S at 1.45 Å, 1 Li at 1.91 Å, 2 Rb at 2.98–3.62 Å
O ×4 at 0.5139 0.2475 0.5092; neighbours 1 H at 1.03 Å, 1 S at 1.56 Å, 2 Rb at 3.08–3.10 Å
O ×4 at 0.6917 0.9895 0.5245; neighbours 1 S at 1.46 Å, 3 Rb at 2.82–3.75 Å
O ×4 at 0.4889 0.9981 0.4600; neighbours 1 S at 1.44 Å, 3 Rb at 2.92–2.98 Å
O ×4 at 0.0608 0.4783 0.5043; neighbours 1 S at 1.44 Å, 3 Rb at 2.81–3.10 Å
O ×4 at 0.0668 0.7643 0.4675; neighbours 1 S at 1.45 Å, 3 Rb at 2.80–2.93 Å
O ×4 at 0.8792 0.7050 0.5336; neighbours 1 H at 0.99 Å, 1 S at 1.56 Å, 2 Rb at 2.97–3.55 Å
O ×4 at 0.8097 0.5819 0.4593; neighbours 1 S at 1.46 Å, 1 Li at 1.92 Å, 2 Rb at 2.95–3.18 Å
O ×4 at 0.3734 0.6693 0.3765; neighbours 1 S at 1.46 Å, 3 Rb at 2.86–2.98 Å
O ×4 at 0.5525 0.4147 0.3924; neighbours 1 S at 1.48 Å, 1 Li at 1.87 Å, 2 Rb at 2.99–3.08 Å
O ×4 at 0.4066 0.4371 0.3197; neighbours 1 S at 1.48 Å, 2 Rb at 2.82–3.37 Å
O ×4 at 0.6491 0.6314 0.3365; neighbours 1 S at 1.49 Å, 2 Rb at 2.95–3.27 Å
O ×4 at 0.9728 0.3553 0.3847; neighbours 1 S at 1.46 Å, 1 Li at 1.90 Å, 2 Rb at 2.90–3.68 Å
O ×4 at 0.8782 0.0981 0.3410; neighbours 1 S at 1.45 Å, 3 Rb at 2.87–3.05 Å
O ×4 at 0.1172 0.2696 0.3142; neighbours 1 H at 1.01 Å, 1 S at 1.56 Å, 3 Rb at 3.07–3.72 Å
O ×4 at 0.1524 0.0933 0.3836; neighbours 1 S at 1.45 Å, 3 Rb at 2.85–3.03 Å
Volume 418.0 Å³ per formula unit, formation energy -1.864 eV/atom

---

LiH2SO4
Space group Pnma (No. 62), 64 atoms in the conventional cell
Cell: a = 5.931 Å, b = 10.321 Å, c = 9.975 Å
Li ×8 at 0.4396 0.4279 0.1605; neighbours 5 O at 2.05–2.13 Å
H ×8 at 0.7982 0.1054 0.7447; neighbours 1 O at 0.97 Å
H ×8 at 0.7000 0.0444 0.6174; neighbours 1 O at 0.97 Å
S ×4 at 0.4697 0.7500 0.5939; neighbours 3 O at 1.45 Å, 1 S at 2.13 Å
S ×4 at 0.7558 0.7500 0.4643; neighbours 3 O at 1.45 Å, 1 S at 2.13 Å
O ×8 at 0.2612 0.4778 0.7956; neighbours 2 H at 0.97 Å, 2 Li at 2.05–2.07 Å
O ×4 at 0.5531 0.7500 0.7314; neighbours 1 S at 1.46 Å, 2 Li at 2.13 Å
O ×8 at 0.6459 0.3689 0.4416; neighbours 1 S at 1.45 Å, 1 Li at 2.11 Å
O ×4 at 0.6479 0.7500 0.3329; neighbours 1 S at 1.46 Å
O ×8 at 0.1228 0.3683 0.5076; neighbours 1 S at 1.45 Å, 1 Li at 2.09 Å
Volume 76.3 Å³ per formula unit, formation energy -1.570 eV/atom

---

Li2H4S3O12
Space group Pccn (No. 56), 84 atoms in the conventional cell
Cell: a = 5.336 Å, b = 17.592 Å, c = 10.591 Å
Li ×8 at 0.7375 0.0979 0.5185; neighbours 4 O at 1.87–1.99 Å
H ×8 at 0.6127 0.9465 0.8171; neighbours 1 O at 0.99 Å
H ×8 at 0.9988 0.8010 0.6685; neighbours 1 O at 1.00 Å
S ×8 at 0.7822 0.9354 0.6384; neighbours 4 O at 1.43–1.55 Å
S ×4 at 0.7500 0.2500 0.7023; neighbours 4 O at 1.42–1.53 Å
O ×8 at 0.8587 0.0145 0.6211; neighbours 1 S at 1.46 Å, 1 Li at 1.94 Å
O ×8 at 0.9797 0.8832 0.5993; neighbours 1 S at 1.46 Å, 1 Li at 1.99 Å
O ×8 at 0.5428 0.9203 0.5825; neighbours 1 S at 1.43 Å, 1 Li at 1.87 Å
O ×8 at 0.7639 0.9210 0.7824; neighbours 1 H at 0.99 Å, 1 S at 1.55 Å
O ×8 at 0.7636 0.1807 0.6337; neighbours 1 S at 1.42 Å, 1 Li at 1.91 Å
O ×8 at 0.5218 0.2498 0.7903; neighbours 1 H at 1.00 Å, 1 S at 1.53 Å
Volume 248.5 Å³ per formula unit, formation energy -1.587 eV/atom